# Relaxed crystal structures (calculated, from a machine-learned potential, ±0.03 eV per atom)

### Pb2La4Mn5TiO18
Space group P1 (No. 1), 30 atoms in the conventional cell
Cell: a = 5.424 Å, b = 5.428 Å, c = 12.540 Å, α = 102.49 °, β = 101.59 °, γ = 90.38 °
La ×1; neighbours 12 O at 2.43–3.02 Å
La ×1; neighbours 12 O at 2.45–3.11 Å
La ×1; neighbours 12 O at 2.43–3.20 Å
La ×1; neighbours 12 O at 2.42–3.13 Å
Ti ×1; neighbours 6 O at 1.93–1.99 Å
Mn ×1; neighbours 6 O at 1.90–1.95 Å
Mn ×1; neighbours 6 O at 1.90–1.95 Å
Mn ×1; neighbours 6 O at 1.93–2.09 Å
Mn ×1; neighbours 6 O at 1.93–2.14 Å
Mn ×1; neighbours 6 O at 1.94–2.09 Å
Pb ×1; neighbours 12 O at 2.52–3.06 Å
Pb ×1; neighbours 12 O at 2.49–3.07 Å
O ×1; neighbours 2 Mn at 1.94 Å, 3 La at 2.50–3.03 Å, 1 Pb at 2.66 Å
O ×1; neighbours 2 Mn at 1.94 Å, 3 La at 2.54–2.98 Å, 1 Pb at 2.96 Å
O ×1; neighbours 2 Mn at 1.95 Å, 3 La at 2.43–2.78 Å, 1 Pb at 3.07 Å
O ×1; neighbours 1 Ti at 1.94 Å, 1 Mn at 2.09 Å, 2 La at 2.57–2.87 Å, 2 Pb at 2.58–2.86 Å
O ×1; neighbours 2 Mn at 1.92–2.06 Å, 4 La at 2.52–2.91 Å
O ×1; neighbours 1 Mn at 1.93 Å, 1 Ti at 1.96 Å, 2 La at 2.54–3.10 Å, 2 Pb at 2.63–2.95 Å
O ×1; neighbours 2 Mn at 1.93 Å, 1 Pb at 2.57 Å, 3 La at 2.74–3.02 Å
O ×1; neighbours 1 Mn at 1.93 Å, 1 Ti at 1.99 Å, 2 La at 2.45–3.20 Å, 2 Pb at 2.75–2.86 Å
O ×1; neighbours 2 Mn at 1.90–2.14 Å, 2 Pb at 2.49–2.95 Å, 2 La at 2.55–2.89 Å
O ×1; neighbours 2 Mn at 1.90–2.14 Å, 2 Pb at 2.52–2.93 Å, 2 La at 2.52–2.92 Å
O ×1; neighbours 1 Ti at 1.93 Å, 1 Mn at 1.93 Å, 2 Pb at 2.59–3.05 Å, 2 La at 2.79–2.86 Å
O ×1; neighbours 2 Mn at 1.94 Å, 3 La at 2.43–3.13 Å, 1 Pb at 2.92 Å
O ×1; neighbours 1 Mn at 1.93 Å, 1 Ti at 1.96 Å, 2 Pb at 2.57–3.03 Å, 2 La at 2.57–3.04 Å
O ×1; neighbours 2 Mn at 1.92–2.07 Å, 4 La at 2.53–2.91 Å
O ×1; neighbours 1 Ti at 1.95 Å, 1 Mn at 2.09 Å, 2 La at 2.52–2.92 Å, 2 Pb at 2.52–2.92 Å
O ×1; neighbours 2 Mn at 1.95 Å, 3 La at 2.42–3.11 Å, 1 Pb at 2.88 Å
O ×1; neighbours 2 Mn at 1.94 Å, 3 La at 2.54–2.94 Å, 1 Pb at 2.62 Å
O ×1; neighbours 2 Mn at 1.94 Å, 3 La at 2.52–2.90 Å, 1 Pb at 3.06 Å
Volume 352.7 Å³ per formula unit, formation energy -80.08 eV per formula unit

### Pb2SnO4
Space group P4_2/mbc (No. 135), 28 atoms in the conventional cell
Cell: a = 8.713 Å, c = 6.280 Å
Sn ×4; neighbours 6 O at 2.04–2.08 Å
Pb ×8; neighbours 4 O at 2.19–2.81 Å
O ×8; neighbours 2 Sn at 2.08 Å, 2 Pb at 2.29–2.81 Å
O ×8; neighbours 1 Sn at 2.04 Å, 2 Pb at 2.19 Å
Volume 119.2 Å³ per formula unit, formation energy -10.61 eV per formula unit

### K3MnO4
Space group I-42m (No. 121), 16 atoms in the conventional cell
Cell: a = 6.481 Å, c = 6.896 Å
K ×2; neighbours 8 O at 2.84–3.33 Å
K ×4; neighbours 4 O at 2.57 Å
Mn ×2; neighbours 4 O at 1.70 Å
O ×8; neighbours 1 Mn at 1.70 Å, 4 K at 2.57–3.33 Å
Volume 144.8 Å³ per formula unit, formation energy -14.16 eV per formula unit

---

# Relaxed crystal structures (±0.04 eV/atom)

### Ba2Br2F
Space group Immm (No. 71), 10 atoms in the conventional cell
Cell: a = 4.161 Å, b = 4.555 Å, c = 16.222 Å
Ba ×4 at 0.0000 0.0000 0.6101; neighbours 2 F at 2.74 Å, 5 Br at 3.29–3.39 Å
Br ×4 at 0.0000 0.0000 0.8189; neighbours 5 Ba at 3.29–3.39 Å
F ×2 at 0.0000 0.5000 0.0000; neighbours 4 Ba at 2.74 Å
Volume 153.7 Å³ per formula unit, formation energy -2.602 eV/atom

### Cs4U3Si4O17
Space group Cm (No. 8), 56 atoms in the conventional cell
Cell: a = 11.578 Å, b = 7.511 Å, c = 11.889 Å, β = 107.68 °
Cs ×2 at 0.3217 0.5000 0.4842; neighbours 10 O at 3.11–3.78 Å
Cs ×2 at 0.6793 0.5000 0.5175; neighbours 10 O at 3.09–3.79 Å
Cs ×2 at 0.3515 0.5000 0.0768; neighbours 15 O at 3.00–4.04 Å
Cs ×2 at 0.6480 0.5000 0.9185; neighbours 15 O at 2.99–4.00 Å
U ×2 at 0.9515 0.5000 0.3116; neighbours 6 O at 2.00–2.23 Å
U ×2 at 0.0484 0.5000 0.6860; neighbours 6 O at 2.23–2.25 Å
U ×2 at 0.0012 0.5000 0.0001; neighbours 6 O at 1.99–2.20 Å
Si ×4 at 0.1625 0.7936 0.2335; neighbours 4 O at 1.62–1.64 Å
Si ×4 at 0.8373 0.2073 0.7669; neighbours 4 O at 1.62–1.64 Å
O ×4 at 0.1247 0.7036 0.1037; neighbours 1 Si at 1.62 Å, 1 U at 2.20 Å, 3 Cs at 3.14–3.80 Å
O ×4 at 0.8765 0.2983 0.8971; neighbours 1 Si at 1.63 Å, 1 U at 2.19 Å, 3 Cs at 3.13–3.80 Å
O ×4 at 0.8081 0.2945 0.2963; neighbours 1 Si at 1.62 Å, 1 U at 2.23 Å, 3 Cs at 3.11–3.73 Å
O ×4 at 0.1919 0.7097 0.7048; neighbours 1 Si at 1.62 Å, 1 U at 2.25 Å, 3 Cs at 3.09–3.74 Å
O ×4 at 0.0941 0.6994 0.3185; neighbours 1 Si at 1.62 Å, 1 U at 2.21 Å, 3 Cs at 3.15–4.04 Å
O ×4 at 0.9057 0.2977 0.6811; neighbours 1 Si at 1.62 Å, 1 U at 2.23 Å, 3 Cs at 3.14–4.00 Å
O ×2 at 0.6149 0.5000 0.2159; neighbours 2 Si at 1.64 Å, 3 Cs at 3.00–3.67 Å
O ×2 at 0.3830 0.5000 0.7873; neighbours 2 Si at 1.64 Å, 3 Cs at 2.99–3.57 Å
O ×2 at 0.9076 0.5000 0.1256; neighbours 2 U at 2.09–2.11 Å, 3 Cs at 3.26–3.83 Å
O ×2 at 0.0948 0.5000 0.8844; neighbours 2 U at 1.99–2.25 Å, 3 Cs at 3.15–3.81 Å
O ×2 at 0.9967 0.5000 0.4882; neighbours 2 U at 2.00–2.24 Å, 2 Cs at 3.78–3.79 Å
Volume 492.6 Å³ per formula unit, formation energy -3.182 eV/atom